## Crystal structures of Li3Co3NiO8 (calculated, machine-learned potential, ±2 kcal/mol)

1) R-3m, 126.4 Å³ per formula unit, energy above the lowest 0.0 kcal/mol
   Li: 6 O at 2.08 Å
   Co: 6 O at 1.91 Å
   Ni: 6 O at 1.87 Å
   O: 1 Ni at 1.87 Å, 2 Co at 1.91 Å, 2 Li at 2.09 Å
   O: 3 Co at 1.91 Å, 3 Li at 2.08 Å
2) P6_3mc, 120.0 Å³ per formula unit, energy above the lowest 20.6 kcal/mol
   Li: 6 O at 1.94–2.12 Å
   Co: 6 O at 1.87–1.92 Å
   Ni: 6 O at 1.93 Å
   O: 3 Co at 1.89 Å, 3 Li at 1.97 Å
   O: 2 Co at 1.92 Å, 1 Ni at 1.93 Å, 2 Li at 2.03 Å
   O: 2 Co at 1.90 Å, 1 Ni at 1.93 Å, 2 Li at 1.94 Å
   O: 3 Co at 1.87 Å, 3 Li at 2.12 Å
3) C2/m, 126.7 Å³ per formula unit, energy above the lowest 9.2 kcal/mol
   Li: 6 O at 2.08–2.11 Å
   Li: 6 O at 2.10 Å
   Co: 6 O at 1.91 Å
   Co: 6 O at 1.88 Å
   Ni: 6 O at 1.89 Å
   O: 2 Co at 1.88–1.91 Å, 1 Ni at 1.89 Å, 2 Li at 2.10 Å
   O: 3 Co at 1.89–1.91 Å, 2 Li at 2.08 Å
   O: 1 Ni at 1.90 Å, 2 Co at 1.91 Å, 3 Li at 2.08–2.11 Å